# Crystal structures (computed, ±0.03 eV per atom)

SrNiLaO4
Space group I4mm (No. 107), 14 atoms in the conventional cell
Cell: a = 3.821 Å, c = 12.244 Å
Sr ×2 at 0.0000 0.0000 0.6393
La ×2 at 0.5000 0.5000 0.8612
Ni ×2 at 0.5000 0.5000 0.5034
O ×2 at 0.0000 0.0000 0.8396
O ×2 at 0.5000 0.5000 0.6668
O ×4 at 0.0000 0.5000 0.9949
Volume 89.4 Å³ per formula unit, formation energy -18.76 eV per formula unit
Same arrangement of atoms: SrNdMnO4, CaCoNdO4, SrNdCrO4, SrCaMnO4

SrNiLaTaO6
Space group F-43m (No. 216), 40 atoms in the conventional cell
Cell: a = 7.907 Å
Sr ×4 at 0.0000 0.5000 0.0000
La ×4 at 0.0000 0.0000 0.0000
Ta ×4 at 0.2500 0.7500 0.7500
Ni ×4 at 0.7500 0.2500 0.2500
O ×24 at 0.0028 0.7500 0.7500
Volume 123.6 Å³ per formula unit, formation energy -30.19 eV per formula unit
Same arrangement of atoms: KBiVWO6, KCaTbFeO6, BaPrFeSnO6, NaEuZrTiO6

TlSr2Ni2La2O9
Space group Fmm2 (No. 42), 64 atoms in the conventional cell
Cell: a = 5.339 Å, b = 29.646 Å, c = 5.386 Å
Sr ×8 at 0.5000 0.9168 0.0029
La ×8 at 0.5000 0.7987 0.0016
Tl ×4 at 0.0000 0.5000 0.5402
Ni ×8 at 0.0000 0.8560 0.0013
O ×4 at 0.0000 0.5000 0.9610
O ×8 at 0.0000 0.7826 0.0013
O ×8 at 0.0000 0.9307 0.9899
O ×16 at 0.7496 0.8539 0.7517
Volume 213.1 Å³ per formula unit, formation energy -39.20 eV per formula unit

NiLa2Ti3O10
Space group I-4m2 (No. 119), 32 atoms in the conventional cell
Cell: a = 3.866 Å, c = 25.238 Å
La ×4 at 0.0000 0.5000 0.3340
Ti ×4 at 0.0000 0.5000 0.5867
Ti ×2 at 0.5000 0.0000 0.2500
Ni ×2 at 0.0000 0.0000 0.5000
O ×4 at 0.0000 0.5000 0.6745
O ×4 at 0.0000 0.5000 0.5174
O ×4 at 0.0000 0.0000 0.5978
O ×4 at 0.5000 0.5000 0.6053
O ×4 at 0.0000 0.0000 0.7486
Volume 188.6 Å³ per formula unit, formation energy -51.41 eV per formula unit
Same arrangement of atoms: CuLa2Ti3O10

NiLaTiO4
Space group P4/nmm (No. 129), 14 atoms in the conventional cell, origin choice 2
Cell: a = 3.823 Å, c = 11.733 Å
La ×2 at 0.7500 0.7500 0.1206
Ti ×2 at 0.7500 0.7500 0.7055
Ni ×2 at 0.2500 0.7500 0.5000
O ×2 at 0.7500 0.7500 0.9180
O ×2 at 0.7500 0.7500 0.5479
O ×4 at 0.7500 0.2500 0.7429
Volume 85.7 Å³ per formula unit, formation energy -19.56 eV per formula unit
Same arrangement of atoms: LiNdTiO4, LiLaTiO4

Ni3La4WO12
Space group P4/mmm (No. 123), 20 atoms in the conventional cell
Cell: a = 5.483 Å, c = 7.963 Å
La ×4 at 0.5000 0.0000 0.7205
Ni ×1 at 0.0000 0.0000 0.0000
Ni ×1 at 0.5000 0.5000 0.5000
Ni ×1 at 0.0000 0.0000 0.5000
W ×1 at 0.5000 0.5000 0.0000
O ×2 at 0.0000 0.0000 0.7518
O ×2 at 0.5000 0.5000 0.2427
O ×4 at 0.7481 0.7481 0.5000
O ×4 at 0.2578 0.2578 0.0000
Volume 239.4 Å³ per formula unit, formation energy -53.79 eV per formula unit
Same arrangement of atoms: Ni3La4ReO12, Ni3La4MoO12